Relaxed crystal structures (computed, ±0.04 eV per atom)

U4Te3Se3
Space group Pmc2_1 (No. 26), 20 atoms in the conventional cell
Cell: a = 4.099 Å, b = 11.405 Å, c = 11.870 Å
U ×2 at 0.5000 0.2532 0.6787; neighbours 3 Se at 2.97–3.05 Å, 5 Te at 3.16–3.59 Å
U ×2 at 0.0000 0.2377 0.3063; neighbours 5 Se at 3.02–3.18 Å, 3 Te at 3.19–3.34 Å
U ×2 at 0.0000 0.9367 0.4940; neighbours 4 Se at 2.97 Å, 3 Te at 3.07–3.13 Å
U ×2 at 0.5000 0.5619 0.5212; neighbours 3 Se at 2.97 Å, 4 Te at 3.05–3.16 Å
Te ×2 at 0.0000 0.6943 0.3755; neighbours 5 U at 3.08–3.16 Å
Te ×2 at 0.0000 0.0446 0.7308; neighbours 5 U at 3.07–3.34 Å
Te ×2 at 0.5000 0.4496 0.2780; neighbours 5 U at 3.05–3.59 Å
Se ×2 at 0.0000 0.3741 0.5399; neighbours 5 U at 2.97–3.18 Å
Se ×2 at 0.5000 0.1210 0.4554; neighbours 5 U at 2.97–3.05 Å
Se ×2 at 0.5000 0.8024 0.6202; neighbours 5 U at 2.97–3.05 Å
Volume 277.4 Å³ per formula unit, formation energy -13.83 eV per formula unit

MoWSeS3
Space group P3m1 (No. 156), 12 atoms in the conventional cell
Cell: a = 3.180 Å, c = 33.380 Å
Mo ×1 at 0.3333 0.6667 0.0991; neighbours 6 S at 2.40 Å
Mo ×1 at 0.3333 0.6667 0.4658; neighbours 6 S at 2.40 Å
W ×1 at 0.6667 0.3333 0.2824; neighbours 6 S at 2.41 Å
W ×1 at 0.6667 0.3333 0.6556; neighbours 6 Se at 2.51 Å
Se ×1 at 0.3333 0.6667 0.7067; neighbours 3 W at 2.51 Å
Se ×1 at 0.3333 0.6667 0.6044; neighbours 3 W at 2.51 Å
S ×1 at 0.3333 0.6667 0.3292; neighbours 3 W at 2.41 Å
S ×1 at 0.6667 0.3333 0.0526; neighbours 3 Mo at 2.40 Å
S ×1 at 0.6667 0.3333 0.4193; neighbours 3 Mo at 2.40 Å
S ×1 at 0.6667 0.3333 0.1457; neighbours 3 Mo at 2.40 Å
S ×1 at 0.6667 0.3333 0.5123; neighbours 3 Mo at 2.40 Å
S ×1 at 0.3333 0.6667 0.2357; neighbours 3 W at 2.41 Å
Volume 146.1 Å³ per formula unit, formation energy -5.00 eV per formula unit